Crystal structures (computed, ±3 kJ/mol per atom)

Mg2MnWO6
Space group R3 (No. 146), 30 atoms in the conventional cell
Cell: a = 5.168 Å, c = 13.964 Å
Mg ×3 at 0.3333 0.6667 0.9470; neighbours 6 O at 1.99–2.20 Å
Mg ×3 at 0.0000 0.0000 0.7825; neighbours 6 O at 2.08–2.12 Å
Mn ×3 at 0.6667 0.3333 0.8324; neighbours 6 O at 2.05–2.33 Å
W ×3 at 0.0000 0.0000 0.9861; neighbours 6 O at 1.86–1.99 Å
O ×9 at 0.3581 0.9962 0.7158; neighbours 1 W at 1.86 Å, 2 Mg at 2.08–2.20 Å, 1 Mn at 2.33 Å
O ×9 at 0.0077 0.7170 0.8910; neighbours 2 Mg at 1.99–2.12 Å, 1 W at 1.99 Å, 1 Mn at 2.05 Å
Volume 107.7 Å³ per formula unit, formation energy −2503 kJ/mol
Same arrangement of atoms: Mg2CoWO6, CaLu2TiO6, CaLu2GeO6, Ni2InSbO6

MgMn2W2O8
Space group P1 (No. 1), 13 atoms in the conventional cell
Cell: a = 4.980 Å, b = 5.055 Å, c = 5.920 Å, α = 90.99 °, β = 90.44 °, γ = 90.88 °
Mg ×1 at 0.7342 0.4949 0.0918; neighbours 6 O at 2.03–2.14 Å
Mn ×1 at 0.7465 0.5193 0.6295; neighbours 6 O at 2.05–2.42 Å
Mn ×1 at 0.2459 0.5061 0.3523; neighbours 6 O at 2.03–2.35 Å
W ×1 at 0.7675 0.9990 0.1715; neighbours 6 O at 1.91–2.17 Å
W ×1 at 0.2519 0.0086 0.8352; neighbours 6 O at 1.79–2.23 Å
O ×1 at 0.1043 0.7643 0.6421; neighbours 1 W at 1.81 Å, 2 Mn at 2.15–2.26 Å
O ×1 at 0.4005 0.2378 0.6437; neighbours 1 W at 1.79 Å, 2 Mn at 2.22–2.35 Å
O ×1 at 0.8991 0.2783 0.3653; neighbours 1 W at 1.91 Å, 2 Mn at 2.06–2.12 Å, 1 Mg at 2.14 Å
O ×1 at 0.5973 0.7143 0.3555; neighbours 1 W at 2.00 Å, 1 Mg at 2.03 Å, 2 Mn at 2.03–2.05 Å
O ×1 at 0.0583 0.7628 0.1000; neighbours 2 W at 1.94–2.23 Å, 1 Mg at 2.09 Å, 1 Mn at 2.21 Å
O ×1 at 0.4367 0.2097 0.1049; neighbours 2 W at 2.02–2.08 Å, 1 Mg at 2.05 Å, 1 Mn at 2.30 Å
O ×1 at 0.9424 0.2257 0.9028; neighbours 2 W at 1.95–2.16 Å, 1 Mg at 2.05 Å, 1 Mn at 2.42 Å
O ×1 at 0.5653 0.7792 0.8992; neighbours 2 W at 2.00–2.17 Å, 1 Mg at 2.04 Å, 1 Mn at 2.25 Å
Volume 149.0 Å³ per formula unit, formation energy −2609 kJ/mol

MgZn2MnWO6
Space group P1 (No. 1), 11 atoms in the conventional cell
Cell: a = 5.206 Å, b = 5.351 Å, c = 5.384 Å, α = 101.22 °, β = 104.56 °, γ = 115.50 °
Mg ×1 at 0.1798 0.8463 0.5013; neighbours 6 O at 2.05–2.22 Å
Mn ×1 at 0.8360 0.2193 0.4743; neighbours 6 O at 2.09–2.29 Å
Zn ×1 at 0.3360 0.6729 0.0338; neighbours 5 O at 1.99–2.17 Å
Zn ×1 at 0.6869 0.4013 0.9413; neighbours 5 O at 2.00–2.14 Å
W ×1 at 0.0078 0.0355 0.9921; neighbours 6 O at 1.99–2.14 Å
O ×1 at 0.6230 0.9982 0.7515; neighbours 1 W at 2.00 Å, 1 Zn at 2.04 Å, 1 Mg at 2.05 Å, 1 Mn at 2.29 Å
O ×1 at 0.3726 0.0561 0.2493; neighbours 1 W at 1.99 Å, 1 Zn at 2.05 Å, 1 Mn at 2.09 Å, 1 Mg at 2.10 Å
O ×1 at 0.7800 0.8041 0.2049; neighbours 2 Zn at 1.99–2.11 Å, 1 W at 2.05 Å, 1 Mg at 2.17 Å, 1 Mn at 2.26 Å
O ×1 at 0.0561 0.4365 0.2272; neighbours 2 Zn at 2.05–2.12 Å, 1 Mg at 2.11 Å, 1 W at 2.14 Å, 1 Mn at 2.16 Å
O ×1 at 0.9723 0.6469 0.7510; neighbours 2 Zn at 2.04–2.14 Å, 1 Mg at 2.10 Å, 1 W at 2.13 Å, 1 Mn at 2.17 Å
O ×1 at 0.2352 0.2485 0.7774; neighbours 2 Zn at 2.00–2.17 Å, 1 W at 2.02 Å, 1 Mn at 2.22 Å, 1 Mg at 2.22 Å
Volume 122.9 Å³ per formula unit, formation energy −2093 kJ/mol